Relaxed crystal structures (calculated, from a machine-learned potential, ±0.05 eV per atom)

### Mg14HfNi
Space group Pm (No. 6), 16 atoms in the conventional cell
Cell: a = 6.152 Å, b = 9.956 Å, c = 6.245 Å, β = 116.63 °
Hf ×1; neighbours 2 Ni at 2.62–3.57 Å, 12 Mg at 2.98–3.60 Å
Mg ×1; neighbours 12 Mg at 3.07–3.30 Å
Mg ×1; neighbours 12 Mg at 3.07–3.27 Å
Mg ×1; neighbours 8 Mg at 2.86–3.23 Å, 1 Ni at 2.93 Å, 2 Hf at 3.09–3.21 Å
Mg ×1; neighbours 12 Mg at 3.01–3.39 Å
Mg ×1; neighbours 1 Ni at 2.81 Å, 8 Mg at 2.94–3.23 Å, 2 Hf at 3.26–3.28 Å
Mg ×1; neighbours 12 Mg at 3.01–3.42 Å
Mg ×2; neighbours 10 Mg at 2.86–3.51 Å, 1 Ni at 2.92 Å, 1 Hf at 3.18 Å
Mg ×2; neighbours 1 Ni at 2.97 Å, 1 Hf at 2.98 Å, 10 Mg at 2.98–3.35 Å
Mg ×2; neighbours 1 Ni at 2.80 Å, 11 Mg at 2.99–3.51 Å, 1 Hf at 3.60 Å
Mg ×2; neighbours 11 Mg at 3.03–3.35 Å, 1 Hf at 3.06 Å
Ni ×1; neighbours 2 Hf at 2.62–3.57 Å, 8 Mg at 2.80–2.97 Å
Volume 341.9 Å³ per formula unit, formation energy 0.77 eV per formula unit

### Zr3N4
Space group Fd-3m (No. 227), 56 atoms in the conventional cell
Cell: a = 9.103 Å
Zr ×16; neighbours 6 N at 2.21 Å
Zr ×8; neighbours 4 N at 2.10 Å
N ×32; neighbours 4 Zr at 2.10–2.21 Å
Volume 94.3 Å³ per formula unit, formation energy -11.28 eV per formula unit
Same arrangement of atoms: Fe3S4, Co3O4, In3S4, Co3Se4

### Li2CrP3O10
Space group C2/c (No. 15), 64 atoms in the conventional cell
Cell: a = 14.247 Å, b = 7.006 Å, c = 9.463 Å, β = 128.20 °
Li ×8; neighbours 4 O at 1.82–2.03 Å
Cr ×4; neighbours 6 O at 1.92–2.10 Å
P ×8; neighbours 4 O at 1.47–1.65 Å
P ×4; neighbours 4 O at 1.51–1.57 Å
O ×8; neighbours 1 P at 1.51 Å, 1 Li at 1.99 Å, 1 Cr at 2.10 Å
O ×8; neighbours 1 P at 1.47 Å, 1 Li at 1.82 Å
O ×8; neighbours 1 P at 1.51 Å, 1 Cr at 1.96 Å, 1 Li at 2.03 Å
O ×8; neighbours 1 P at 1.53 Å, 1 Cr at 1.92 Å, 1 Li at 1.95 Å
O ×8; neighbours 2 P at 1.57–1.65 Å
Volume 185.6 Å³ per formula unit, formation energy -39.76 eV per formula unit

### Li2MnF6
Space group Pc (No. 7), 18 atoms in the conventional cell
Cell: a = 4.928 Å, b = 5.114 Å, c = 8.742 Å, β = 123.68 °
Li ×2; neighbours 6 F at 1.90–2.12 Å
Li ×2; neighbours 6 F at 1.94–2.28 Å
Mn ×2; neighbours 6 F at 1.79–1.82 Å
F ×2; neighbours 1 Mn at 1.82 Å, 2 Li at 1.94–2.03 Å
F ×2; neighbours 1 Mn at 1.81 Å, 2 Li at 1.98–2.06 Å
F ×2; neighbours 1 Mn at 1.81 Å, 2 Li at 1.90–1.97 Å
F ×2; neighbours 1 Mn at 1.79 Å, 2 Li at 1.99–2.28 Å
F ×2; neighbours 1 Mn at 1.79 Å, 2 Li at 2.07–2.21 Å
F ×2; neighbours 1 Mn at 1.79 Å, 2 Li at 2.05–2.12 Å
Volume 91.7 Å³ per formula unit, formation energy -25.04 eV per formula unit